Relaxed crystal structures (calculated, from a machine-learned potential, ±1.2 kcal/mol per atom)

### Zr5Si3N9
Space group P2_1/c (No. 14), 68 atoms in the conventional cell
Cell: a = 7.355 Å, b = 14.766 Å, c = 9.434 Å, β = 129.59 °
Zr ×4 at 0.0623 0.1301 0.0299; neighbours 6 N at 2.19–2.40 Å
Zr ×4 at 0.4648 0.1187 0.9670; neighbours 6 N at 2.18–2.48 Å
Zr ×4 at 0.5360 0.8822 0.4998; neighbours 6 N at 2.19–2.61 Å
Zr ×4 at 0.1005 0.3965 0.0525; neighbours 7 N at 2.18–3.05 Å
Zr ×4 at 0.9995 0.0009 0.7813; neighbours 6 N at 2.24–2.44 Å
Si ×4 at 0.4961 0.9727 0.7486; neighbours 4 N at 1.71–1.76 Å
Si ×4 at 0.6086 0.2416 0.3334; neighbours 4 N at 1.70–1.75 Å
Si ×4 at 0.9370 0.2468 0.2471; neighbours 4 N at 1.72–1.75 Å
N ×4 at 0.4521 0.3368 0.2183; neighbours 1 Si at 1.70 Å, 3 Zr at 2.18–2.38 Å
N ×4 at 0.4467 0.1445 0.2179; neighbours 2 Si at 1.73–1.76 Å, 3 Zr at 2.19–2.61 Å
N ×4 at 0.8920 0.2645 0.9077; neighbours 2 Si at 1.73–1.75 Å, 2 Zr at 2.24–2.31 Å
N ×4 at 0.3472 0.7475 0.9613; neighbours 2 Si at 1.73–1.75 Å, 2 Zr at 2.25 Å
N ×4 at 0.0870 0.1525 0.7911; neighbours 1 Si at 1.74 Å, 4 Zr at 2.20–2.43 Å
N ×4 at 0.9103 0.8512 0.7152; neighbours 1 Si at 1.72 Å, 4 Zr at 2.19–2.56 Å
N ×4 at 0.3246 0.9935 0.8091; neighbours 1 Si at 1.71 Å, 4 Zr at 2.18–2.48 Å
N ×4 at 0.6806 0.0100 0.4838; neighbours 1 Si at 1.71 Å, 5 Zr at 2.22–3.05 Å
N ×4 at 0.7810 0.0164 0.8893; neighbours 1 Si at 1.74 Å, 4 Zr at 2.32–2.44 Å
Volume 197.4 Å³ per formula unit, formation energy -483 kcal/mol

### SmN
Space group Fm-3m (No. 225), 8 atoms in the conventional cell
Cell: a = 5.012 Å
Sm ×4 at 0.5000 0.0000 0.5000; neighbours 6 N at 2.51 Å
N ×4 at 0.0000 0.0000 0.5000; neighbours 6 Sm at 2.51 Å
Volume 31.5 Å³ per formula unit, formation energy -76 kcal/mol
Same arrangement of atoms: HoS, AgCl, KCl, SnSe


Relaxed crystal structures (±1.5 kcal/mol per atom)

### SmThN2
Space group R-3m (No. 166), 12 atoms in the conventional cell
Cell: a = 3.603 Å, c = 17.507 Å
Sm ×3; neighbours 6 N at 2.56 Å
Th ×3; neighbours 6 N at 2.52 Å
N ×6; neighbours 3 Th at 2.52 Å, 3 Sm at 2.56 Å
Volume 65.6 Å³ per formula unit, formation energy -157 kcal/mol
Same arrangement of atoms: Y2PS, AgSbS2, BaEuO2, MgMnN2

### Sn3N4
Space group Fd-3m (No. 227), 56 atoms in the conventional cell
Cell: a = 8.980 Å
Sn ×16; neighbours 6 N at 2.17 Å
Sn ×8; neighbours 4 N at 2.08 Å
N ×32; neighbours 4 Sn at 2.08–2.17 Å
Volume 90.5 Å³ per formula unit, formation energy 15 kcal/mol
Same arrangement of atoms: In3S4, Fe3O4, Si3N4, Zr3N4

### SnN
Space group Cmc2_1 (No. 36), 8 atoms in the conventional cell
Cell: a = 4.238 Å, b = 5.573 Å, c = 5.348 Å
Sn ×4; neighbours 4 N at 2.17–2.28 Å
N ×4; neighbours 4 Sn at 2.17–2.28 Å
Volume 31.6 Å³ per formula unit, formation energy 23 kcal/mol